Relaxed crystal structures (computed, machine-learned potential, ±0.03 eV per atom)

### Li2NiCr3O8
Space group P4_332 (No. 212), 56 atoms in the conventional cell
Cell: a = 8.115 Å
Li ×8 at 0.0009 0.0009 0.0009; neighbours 4 O at 1.93 Å
Cr ×12 at 0.1266 0.1234 0.6250; neighbours 6 O at 1.95 Å
Ni ×4 at 0.1250 0.8750 0.3750; neighbours 6 O at 1.89 Å
O ×24 at 0.1159 0.1078 0.3860; neighbours 1 Ni at 1.89 Å, 1 Li at 1.93 Å, 2 Cr at 1.95 Å
O ×8 at 0.1130 0.6130 0.8870; neighbours 1 Li at 1.94 Å, 3 Cr at 1.95 Å
Volume 133.6 Å³ per formula unit, formation energy −28.23 eV per formula unit

### Li2NiCr3O8
Space group P31c (No. 159), 28 atoms in the conventional cell
Cell: a = 5.699 Å, c = 9.504 Å
Li ×2 at 0.3333 0.6667 0.8988; neighbours 4 O at 1.94 Å
Li ×2 at 0.0000 0.0000 0.9968; neighbours 4 O at 1.73–1.91 Å
Cr ×6 at 0.1881 0.8508 0.2135; neighbours 6 O at 1.83–1.98 Å
Ni ×2 at 0.3333 0.6667 0.4878; neighbours 6 O at 2.06–2.11 Å
O ×6 at 0.1568 0.8361 0.6084; neighbours 2 Cr at 1.84–1.97 Å, 1 Li at 1.91 Å, 1 Ni at 2.06 Å
O ×6 at 0.0354 0.5183 0.3292; neighbours 2 Cr at 1.83–1.98 Å, 1 Li at 1.94 Å, 1 Ni at 2.11 Å
O ×2 at 0.3333 0.6667 0.1027; neighbours 1 Li at 1.94 Å, 3 Cr at 1.94 Å
O ×2 at 0.0000 0.0000 0.3147; neighbours 1 Li at 1.73 Å, 3 Cr at 1.93 Å
Volume 133.7 Å³ per formula unit, formation energy −27.71 eV per formula unit